Relaxed crystal structure (computed, ±3 kJ/mol per atom)

### LiVC2O6
Space group C2 (No. 5), 20 atoms in the conventional cell
Cell: a = 4.584 Å, b = 7.782 Å, c = 5.219 Å, β = 90.02 °
Li ×2 at 0.5000 0.1679 0.5000; neighbours 6 O at 2.12–2.22 Å
V ×2 at 0.5000 0.8429 0.0000; neighbours 6 O at 1.98–2.07 Å
C ×4 at 0.0031 0.9991 0.7612; neighbours 3 O at 1.28–1.29 Å
O ×4 at 0.1436 0.8596 0.2405; neighbours 1 C at 1.28 Å, 1 V at 2.07 Å, 1 Li at 2.12 Å
O ×4 at 0.3728 0.6441 0.7687; neighbours 1 C at 1.28 Å, 1 V at 2.05 Å, 1 Li at 2.22 Å
O ×4 at 0.7150 0.9917 0.2426; neighbours 1 C at 1.29 Å, 1 V at 1.98 Å, 1 Li at 2.16 Å
Volume 93.1 Å³ per formula unit, formation energy -1835 kJ/mol

Relaxed crystal structures (±0.03 eV per atom)

### Li4VC4O12
Space group P1 (No. 1), 84 atoms in the conventional cell
Cell: a = 8.301 Å, b = 9.592 Å, c = 11.128 Å, α = 87.95 °, β = 89.70 °, γ = 89.37 °
Li: neighbours 4 to 6 O at 1.85–2.47 Å
V: neighbours 7 O at 1.88–2.20 Å, 0 to 1 C at 2.40 Å
C: neighbours 3 O at 1.22–1.37 Å, 0 to 1 V at 2.40 Å
O: neighbours 1 C at 1.22–1.37 Å, 0 to 3 Li at 1.85–2.47 Å, 0 to 1 V at 1.88–2.20 Å
Volume 221.4 Å³ per formula unit, formation energy -39.85 eV per formula unit

### LiV2C2O8
Space group P2_1/c (No. 14), 52 atoms in the conventional cell
Cell: a = 6.110 Å, b = 9.305 Å, c = 10.940 Å, β = 122.65 °
Li ×4; neighbours 6 O at 1.94–2.34 Å
V ×4; neighbours 6 O at 1.95–2.10 Å
V ×4; neighbours 6 O at 1.77–2.11 Å, 1 V at 2.87 Å
C ×4; neighbours 3 O at 1.21–1.36 Å
C ×4; neighbours 3 O at 1.21–1.35 Å
O ×4; neighbours 1 C at 1.30 Å, 1 V at 1.95 Å, 1 Li at 2.14 Å
O ×4; neighbours 1 C at 1.36 Å, 2 V at 1.97–2.11 Å
O ×4; neighbours 1 C at 1.31 Å, 1 V at 1.96 Å, 1 Li at 2.13 Å
O ×4; neighbours 3 V at 1.81–2.03 Å, 1 Li at 2.11 Å
O ×4; neighbours 1 C at 1.35 Å, 2 V at 2.09 Å, 1 Li at 2.34 Å
O ×4; neighbours 3 V at 1.77–2.01 Å
O ×4; neighbours 1 C at 1.21 Å, 1 Li at 1.94 Å
O ×4; neighbours 1 C at 1.21 Å, 1 Li at 1.97 Å
Volume 130.9 Å³ per formula unit, formation energy -25.67 eV per formula unit

### Li2VC3O9
Space group P1 (No. 1), 30 atoms in the conventional cell
Cell: a = 5.329 Å, b = 7.269 Å, c = 9.452 Å, α = 90.47 °, β = 90.68 °, γ = 98.36 °
Li ×1; neighbours 5 O at 1.97–2.06 Å
Li ×1; neighbours 4 O at 1.87–1.91 Å
Li ×1; neighbours 3 O at 1.93 Å
Li ×1; neighbours 5 O at 1.97–2.08 Å
V ×1; neighbours 6 O at 1.88–2.00 Å, 3 C at 2.38 Å
V ×1; neighbours 7 O at 1.94–2.11 Å, 2 C at 2.40 Å
C ×1; neighbours 3 O at 1.23–1.33 Å, 1 V at 2.38 Å
C ×1; neighbours 3 O at 1.21–1.35 Å, 1 V at 2.39 Å
C ×1; neighbours 3 O at 1.23–1.33 Å, 1 V at 2.38 Å
C ×1; neighbours 3 O at 1.22–1.31 Å, 1 V at 2.40 Å
C ×1; neighbours 3 O at 1.26–1.30 Å
C ×1; neighbours 3 O at 1.22–1.31 Å, 1 V at 2.40 Å
O ×1; neighbours 1 C at 1.33 Å, 1 V at 1.89 Å
O ×1; neighbours 1 C at 1.22 Å, 2 Li at 1.91–1.98 Å
O ×1; neighbours 1 C at 1.30 Å, 1 V at 2.00 Å, 1 Li at 2.05 Å
O ×1; neighbours 1 C at 1.21 Å, 1 Li at 1.97 Å
O ×1; neighbours 1 C at 1.35 Å, 1 V at 1.88 Å, 1 Li at 1.91 Å
O ×1; neighbours 1 C at 1.30 Å, 1 Li at 1.87 Å, 1 V at 1.99 Å
O ×1; neighbours 1 C at 1.30 Å, 1 V at 2.00 Å, 1 Li at 2.06 Å
O ×1; neighbours 1 C at 1.22 Å, 2 Li at 1.91–1.98 Å
O ×1; neighbours 1 C at 1.33 Å, 1 V at 1.88 Å
O ×1; neighbours 1 C at 1.31 Å, 1 V at 1.94 Å
O ×1; neighbours 1 C at 1.23 Å, 2 Li at 1.94–2.01 Å
O ×1; neighbours 1 C at 1.31 Å, 1 V at 2.00 Å, 1 Li at 2.07 Å
O ×1; neighbours 1 C at 1.30 Å, 1 Li at 1.97 Å, 1 V at 1.99 Å
O ×1; neighbours 1 C at 1.26 Å, 1 V at 2.01 Å
O ×1; neighbours 1 C at 1.28 Å, 1 Li at 1.93 Å, 1 V at 2.11 Å
O ×1; neighbours 1 C at 1.31 Å, 1 V at 2.00 Å, 1 Li at 2.08 Å
O ×1; neighbours 1 C at 1.23 Å, 2 Li at 1.94–2.02 Å
O ×1; neighbours 1 C at 1.31 Å, 1 V at 1.94 Å
Volume 181.1 Å³ per formula unit, formation energy -27.79 eV per formula unit

### Li3V2C4O12
Space group P1 (No. 1), 42 atoms in the conventional cell
Cell: a = 7.490 Å, b = 7.547 Å, c = 8.568 Å, α = 72.83 °, β = 72.07 °, γ = 72.93 °
Li ×1; neighbours 4 O at 1.87–2.35 Å
Li ×1; neighbours 4 O at 1.87–2.21 Å
Li ×1; neighbours 4 O at 1.93–2.03 Å
Li ×1; neighbours 5 O at 1.92–2.21 Å
Li ×1; neighbours 5 O at 1.93–2.44 Å
Li ×1; neighbours 5 O at 1.97–2.18 Å
V ×1; neighbours 6 O at 2.05–2.17 Å
V ×1; neighbours 6 O at 1.94–2.09 Å
V ×1; neighbours 6 O at 1.95–2.07 Å
V ×1; neighbours 6 O at 2.09–2.17 Å
C ×1; neighbours 3 O at 1.27–1.29 Å
C ×1; neighbours 3 O at 1.24–1.31 Å
C ×1; neighbours 3 O at 1.27–1.30 Å
C ×1; neighbours 3 O at 1.26–1.32 Å
C ×1; neighbours 3 O at 1.28 Å
C ×1; neighbours 3 O at 1.26–1.31 Å
C ×1; neighbours 3 O at 1.26–1.30 Å
C ×1; neighbours 3 O at 1.25–1.30 Å
O ×1; neighbours 1 C at 1.29 Å, 1 Li at 1.93 Å, 1 V at 2.00 Å
O ×1; neighbours 1 C at 1.26 Å, 1 Li at 1.92 Å, 1 V at 2.08 Å
O ×1; neighbours 1 C at 1.27 Å, 1 Li at 1.93 Å, 1 V at 2.10 Å
O ×1; neighbours 1 C at 1.28 Å, 1 V at 1.97 Å, 1 Li at 1.97 Å
O ×1; neighbours 1 C at 1.28 Å, 1 Li at 1.99 Å, 1 V at 2.04 Å
O ×1; neighbours 1 C at 1.26 Å, 1 Li at 1.98 Å, 1 V at 2.09 Å
O ×1; neighbours 1 C at 1.30 Å, 1 Li at 1.97 Å, 1 V at 2.00 Å
O ×1; neighbours 1 C at 1.25 Å, 1 Li at 2.01 Å, 1 V at 2.10 Å
O ×1; neighbours 1 C at 1.29 Å, 2 Li at 1.97–2.11 Å, 1 V at 2.16 Å
O ×1; neighbours 1 C at 1.29 Å, 1 Li at 2.00 Å, 1 V at 2.06 Å
O ×1; neighbours 1 C at 1.27 Å, 2 Li at 2.09–2.44 Å, 1 V at 2.17 Å
O ×1; neighbours 1 C at 1.32 Å, 2 Li at 1.97–2.18 Å, 1 V at 2.09 Å
O ×1; neighbours 1 C at 1.27 Å, 1 V at 1.98 Å
O ×1; neighbours 1 C at 1.24 Å, 1 V at 2.05 Å
O ×1; neighbours 1 C at 1.27 Å, 1 V at 1.94 Å
O ×1; neighbours 1 C at 1.26 Å, 1 V at 2.12 Å, 1 Li at 2.21 Å
O ×1; neighbours 1 C at 1.28 Å, 1 Li at 2.03 Å, 1 V at 2.16 Å
O ×1; neighbours 1 C at 1.31 Å, 1 V at 2.06 Å, 2 Li at 2.12–2.21 Å
O ×1; neighbours 1 C at 1.29 Å, 2 Li at 2.04–2.35 Å, 1 V at 2.17 Å
O ×1; neighbours 1 C at 1.30 Å, 1 V at 2.07 Å, 2 Li at 2.13–2.17 Å
O ×1; neighbours 1 C at 1.27 Å, 1 Li at 1.87 Å, 1 V at 2.13 Å
O ×1; neighbours 1 C at 1.30 Å, 1 V at 1.99 Å, 1 Li at 2.05 Å
O ×1; neighbours 1 C at 1.31 Å, 1 V at 1.95 Å, 1 Li at 1.98 Å
O ×1; neighbours 1 C at 1.27 Å, 1 Li at 1.87 Å, 1 V at 2.13 Å
Volume 214.6 Å³ per formula unit, formation energy -40.28 eV per formula unit

### LiV2C4O12
Space group Cc (No. 9), 76 atoms in the conventional cell
Cell: a = 8.759 Å, b = 11.485 Å, c = 8.587 Å, β = 118.50 °
Li ×4; neighbours 6 O at 2.04–2.40 Å
V ×4; neighbours 6 O at 1.82–2.01 Å
V ×4; neighbours 6 O at 1.93–2.06 Å
C ×4; neighbours 3 O at 1.26–1.31 Å
C ×4; neighbours 3 O at 1.24–1.30 Å
C ×4; neighbours 3 O at 1.27–1.29 Å
C ×4; neighbours 3 O at 1.26–1.30 Å
O ×4; neighbours 1 C at 1.30 Å, 1 V at 1.96 Å, 1 Li at 2.18 Å
O ×4; neighbours 1 C at 1.31 Å, 1 V at 1.82 Å
O ×4; neighbours 1 C at 1.26 Å, 1 V at 1.95 Å
O ×4; neighbours 1 C at 1.30 Å, 1 V at 1.84 Å
O ×4; neighbours 1 C at 1.28 Å, 1 V at 2.01 Å, 1 Li at 2.40 Å
O ×4; neighbours 1 C at 1.24 Å, 1 V at 2.02 Å
O ×4; neighbours 1 C at 1.26 Å, 1 V at 2.06 Å, 1 Li at 2.32 Å
O ×4; neighbours 1 C at 1.26 Å, 1 V at 1.98 Å
O ×4; neighbours 1 C at 1.28 Å, 1 V at 2.01 Å, 1 Li at 2.06 Å
O ×4; neighbours 1 C at 1.30 Å, 1 V at 1.95 Å, 1 Li at 2.16 Å
O ×4; neighbours 1 C at 1.27 Å, 1 V at 1.93 Å
O ×4; neighbours 1 C at 1.29 Å, 1 V at 1.99 Å, 1 Li at 2.04 Å
Volume 189.8 Å³ per formula unit, formation energy -34.53 eV per formula unit

### Li3VC3O9
Space group Ama2 (No. 40), 64 atoms in the conventional cell
Cell: a = 9.926 Å, b = 9.014 Å, c = 7.309 Å
Li ×4; neighbours 4 O at 1.98–2.16 Å
Li ×4; neighbours 6 O at 1.99–2.33 Å
Li ×4; neighbours 4 O at 1.90–1.99 Å
V ×4; neighbours 7 O at 2.01–2.15 Å
C ×8; neighbours 3 O at 1.24–1.32 Å
C ×4; neighbours 3 O at 1.25–1.30 Å
O ×8; neighbours 1 C at 1.30 Å, 1 Li at 1.98 Å, 1 V at 2.03 Å
O ×8; neighbours 1 C at 1.32 Å, 1 V at 2.06 Å, 2 Li at 2.11–2.16 Å
O ×8; neighbours 1 C at 1.24 Å, 2 Li at 1.99 Å
O ×4; neighbours 1 C at 1.25 Å, 1 V at 2.15 Å, 1 Li at 2.33 Å
O ×4; neighbours 1 C at 1.30 Å, 1 Li at 1.90 Å, 1 V at 2.13 Å
O ×4; neighbours 1 C at 1.30 Å, 2 Li at 1.96–2.13 Å, 1 V at 2.01 Å
Volume 163.5 Å³ per formula unit, formation energy -31.38 eV per formula unit